# Crystal structures (calculated, machine-learned potential, ±0.05 eV/atom)

### Li2TiV2O6
Space group Cmce (No. 64), 44 atoms in the conventional cell
Cell: a = 8.757 Å, b = 5.118 Å, c = 10.009 Å
Li ×8 at 0.7500 0.3800 0.2500
Ti ×4 at 0.5000 0.5000 0.5000
V ×8 at 0.8371 0.5000 0.5000
O ×8 at 0.0000 0.1750 0.1002
O ×16 at 0.6685 0.3469 0.6078
Volume 112.1 Å³ per formula unit, formation energy -2.643 eV/atom

### TlCu2HSe2O10
Space group Cm (No. 8), 32 atoms in the conventional cell
Cell: a = 9.210 Å, b = 6.084 Å, c = 8.486 Å, β = 115.97 °
Tl ×2 at 0.4955 0.5000 0.9962
Cu ×4 at 0.7464 0.2446 0.4994
H ×2 at 0.5518 0.5000 0.5057
Se ×2 at 0.4380 0.0000 0.2389
Se ×2 at 0.0533 0.5000 0.7596
O ×4 at 0.5546 0.2251 0.2960
O ×4 at 0.9396 0.2722 0.7032
O ×2 at 0.6704 0.5000 0.5609
O ×2 at 0.8252 0.0000 0.4423
O ×2 at 0.1562 0.5000 0.9687
O ×2 at 0.3346 0.0000 0.0300
O ×2 at 0.8272 0.5000 0.3443
O ×2 at 0.6661 0.0000 0.6562
Volume 213.8 Å³ per formula unit, formation energy -0.725 eV/atom

### BaGe6
Space group Cmcm (No. 63), 28 atoms in the conventional cell
Cell: a = 4.753 Å, b = 10.767 Å, c = 12.312 Å
Ba ×4 at 0.0000 0.2700 0.7500
Ge ×8 at 0.0000 0.2489 0.4629
Ge ×8 at 0.0000 0.4451 0.3533
Ge ×8 at 0.0000 0.0247 0.3995
Volume 157.5 Å³ per formula unit, formation energy -0.190 eV/atom

### K2NdNb5O15
Space group P2_1 (No. 4), 46 atoms in the conventional cell
Cell: a = 3.916 Å, b = 12.610 Å, c = 12.494 Å, β = 90.06 °
K ×2 at 0.4896 0.3175 0.5889
K ×2 at 0.4844 0.6656 0.9261
Nd ×2 at 0.4976 0.9904 0.7528
Nb ×2 at 0.9465 0.4959 0.7566
Nb ×2 at 0.0010 0.7809 0.6733
Nb ×2 at 0.0244 0.2053 0.8202
Nb ×2 at 0.9859 0.9158 0.9649
Nb ×2 at 0.9739 0.0706 0.5339
O ×2 at 0.5013 0.8117 0.6729
O ×2 at 0.5025 0.1960 0.8294
O ×2 at 0.4984 0.9283 0.9422
O ×2 at 0.4978 0.0763 0.5565
O ×2 at 0.9957 0.7841 0.0323
O ×2 at 0.9986 0.2173 0.4646
O ×2 at 0.4869 0.5065 0.7524
O ×2 at 0.0012 0.9477 0.6280
O ×2 at 0.9951 0.0599 0.8714
O ×2 at 0.0041 0.8667 0.8136
O ×2 at 0.0047 0.1504 0.6804
O ×2 at 0.9984 0.6597 0.7531
O ×2 at 0.9907 0.3478 0.7537
O ×2 at 0.0060 0.0066 0.0877
O ×2 at 0.9999 0.9979 0.4055
Volume 308.5 Å³ per formula unit, formation energy -2.961 eV/atom

---

# Crystal structure (±0.03 eV/atom)

### Li2MnVP2O8F2
Space group P1 (No. 1), 32 atoms in the conventional cell
Cell: a = 5.246 Å, b = 7.253 Å, c = 10.198 Å, α = 105.42 °, β = 98.08 °, γ = 109.17 °
Li ×1 at 0.4372 0.8133 0.0439; neighbours 1 F at 1.85 Å, 4 O at 2.02–2.16 Å
Li ×1 at 0.4282 0.8050 0.5378; neighbours 1 F at 1.83 Å, 4 O at 1.99–2.25 Å
Li ×1 at 0.5656 0.1851 0.4596; neighbours 1 F at 1.81 Å, 4 O at 1.98–2.21 Å
Li ×1 at 0.5680 0.1929 0.9576; neighbours 1 F at 1.88 Å, 4 O at 2.04–2.18 Å
Mn ×1 at 0.0004 0.9982 0.4992; neighbours 4 O at 1.89–1.97 Å, 2 F at 2.03–2.08 Å
Mn ×1 at 0.5012 0.5027 0.7470; neighbours 4 O at 1.92 Å, 2 F at 2.05–2.10 Å
V ×1 at 0.0011 0.0031 0.0017; neighbours 4 O at 1.93–2.01 Å, 2 F at 1.95–1.99 Å
V ×1 at 0.4975 0.4963 0.2520; neighbours 4 O at 1.95–1.97 Å, 2 F at 1.97–2.01 Å
P ×1 at 0.1197 0.7632 0.2235; neighbours 4 O at 1.51–1.56 Å
P ×1 at 0.8742 0.2289 0.2787; neighbours 4 O at 1.51–1.55 Å
P ×1 at 0.1249 0.7694 0.7238; neighbours 4 O at 1.51–1.55 Å
P ×1 at 0.8808 0.2392 0.7744; neighbours 4 O at 1.52–1.55 Å
O ×1 at 0.1648 0.9254 0.1492; neighbours 1 P at 1.54 Å, 1 V at 1.93 Å, 1 Li at 2.14 Å
O ×1 at 0.8209 0.6099 0.1814; neighbours 1 P at 1.51 Å, 1 V at 1.95 Å
O ×1 at 0.3152 0.6564 0.1759; neighbours 1 P at 1.53 Å, 1 V at 1.97 Å, 1 Li at 2.02 Å
O ×1 at 0.7738 0.1148 0.1178; neighbours 1 P at 1.55 Å, 1 V at 2.00 Å, 2 Li at 2.13–2.16 Å
O ×1 at 0.2172 0.8785 0.3849; neighbours 1 P at 1.56 Å, 1 Mn at 1.97 Å, 2 Li at 2.07–2.21 Å
O ×1 at 0.6796 0.3353 0.3279; neighbours 1 P at 1.53 Å, 1 V at 1.97 Å, 1 Li at 1.98 Å
O ×1 at 0.1725 0.3810 0.3199; neighbours 1 P at 1.51 Å, 1 V at 1.95 Å
O ×1 at 0.8316 0.0636 0.3513; neighbours 1 P at 1.54 Å, 1 Mn at 1.89 Å, 1 Li at 2.16 Å
O ×1 at 0.1652 0.9279 0.6459; neighbours 1 P at 1.54 Å, 1 Mn at 1.89 Å, 1 Li at 2.15 Å
O ×1 at 0.8255 0.6179 0.6831; neighbours 1 P at 1.51 Å, 1 Mn at 1.92 Å
O ×1 at 0.3249 0.6649 0.6772; neighbours 1 P at 1.54 Å, 1 Mn at 1.93 Å, 1 Li at 1.99 Å
O ×1 at 0.7829 0.1167 0.6142; neighbours 1 P at 1.55 Å, 1 Mn at 1.97 Å, 2 Li at 2.08–2.25 Å
O ×1 at 0.2261 0.8899 0.8837; neighbours 1 P at 1.55 Å, 1 V at 2.01 Å, 2 Li at 2.14–2.18 Å
O ×1 at 0.6793 0.3435 0.8190; neighbours 1 P at 1.54 Å, 1 Mn at 1.93 Å, 1 Li at 2.04 Å
O ×1 at 0.1805 0.3924 0.8155; neighbours 1 P at 1.52 Å, 1 Mn at 1.92 Å
O ×1 at 0.8399 0.0846 0.8546; neighbours 1 P at 1.53 Å, 1 V at 1.94 Å, 1 Li at 2.11 Å
F ×1 at 0.3343 0.2664 0.0665; neighbours 1 Li at 1.88 Å, 2 V at 1.99–2.01 Å
F ×1 at 0.6531 0.7210 0.4343; neighbours 1 Li at 1.83 Å, 1 V at 1.97 Å, 1 Mn at 2.08 Å
F ×1 at 0.3385 0.2682 0.5575; neighbours 1 Li at 1.81 Å, 2 Mn at 2.03 Å
F ×1 at 0.6753 0.7446 0.9411; neighbours 1 Li at 1.85 Å, 1 V at 1.95 Å, 1 Mn at 2.10 Å
Volume 171.0 Å³ per formula unit, formation energy -2.669 eV/atom